## Relaxed crystal structures (computed, ±0.03 eV per atom)

### Mo2Si4P4O23
Space group P-1 (No. 2), 33 atoms in the conventional cell
Cell: a = 5.209 Å, b = 8.358 Å, c = 11.123 Å, α = 77.68 °, β = 77.86 °, γ = 73.39 °
Si ×2 at 0.0627 0.1853 0.7164
Si ×2 at 0.4383 0.6875 0.4250
Mo ×2 at 0.2872 0.2556 0.1511
P ×2 at 0.1612 0.6878 0.0502
P ×2 at 0.2525 0.8093 0.6661
O ×2 at 0.4081 0.0459 0.1742
O ×2 at 0.9684 0.1705 0.8650
O ×2 at 0.8620 0.4780 0.8694
O ×2 at 0.3639 0.8199 0.5240
O ×2 at 0.4724 0.7063 0.7394
O ×2 at 0.5451 0.3046 0.9950
O ×2 at 0.6990 0.7205 0.3294
O ×2 at 0.0031 0.7392 0.9426
O ×2 at 0.0037 0.7422 0.6919
O ×2 at 0.1750 0.9955 0.6844
O ×2 at 0.8138 0.2818 0.6441
O ×1 at 0.5000 0.5000 0.5000
Volume 447.6 Å³ per formula unit, formation energy -86.38 eV per formula unit

### SrMoP2O8
Space group P-1 (No. 2), 24 atoms in the conventional cell
Cell: a = 5.604 Å, b = 7.284 Å, c = 8.543 Å, α = 65.48 °, β = 81.48 °, γ = 79.33 °
Sr ×2 at 0.7435 0.7439 0.0665
Mo ×2 at 0.0578 0.1517 0.3794
P ×2 at 0.7855 0.2611 0.6848
P ×2 at 0.3635 0.8203 0.7657
O ×2 at 0.0884 0.6719 0.2114
O ×2 at 0.5197 0.3260 0.6756
O ×2 at 0.1651 0.9837 0.2449
O ×2 at 0.8289 0.3317 0.1772
O ×2 at 0.7349 0.0396 0.4208
O ×2 at 0.6499 0.0750 0.1160
O ×2 at 0.9224 0.3214 0.4956
O ×2 at 0.6229 0.7226 0.7367
Volume 155.4 Å³ per formula unit, formation energy -30.43 eV per formula unit

### SrMo2P4O16
Space group P2_1/c (No. 14), 46 atoms in the conventional cell
Cell: a = 7.919 Å, b = 7.717 Å, c = 12.227 Å, β = 129.41 °
Sr ×2 at 0.0000 0.0000 0.5000
Mo ×4 at 0.3894 0.2801 0.8367
P ×4 at 0.3461 0.4017 0.5642
P ×4 at 0.9611 0.3850 0.2855
O ×4 at 0.0799 0.1509 0.7265
O ×4 at 0.7774 0.9878 0.6870
O ×4 at 0.9014 0.2306 0.3261
O ×4 at 0.7245 0.7944 0.8659
O ×4 at 0.8624 0.5044 0.5693
O ×4 at 0.5062 0.5400 0.6634
O ×4 at 0.6302 0.3776 0.9153
O ×4 at 0.4306 0.2202 0.0114
Volume 288.6 Å³ per formula unit, formation energy -57.27 eV per formula unit

### SrMo3P2O14
Space group P2_1/m (No. 11), 40 atoms in the conventional cell
Cell: a = 8.263 Å, b = 6.418 Å, c = 10.619 Å, β = 112.85 °
Sr ×2 at 0.7670 0.7500 0.7505
Mo ×2 at 0.7651 0.2500 0.5150
Mo ×2 at 0.0688 0.2500 0.8322
Mo ×2 at 0.5416 0.2500 0.8779
P ×2 at 0.2181 0.2500 0.5617
P ×2 at 0.1800 0.7500 0.7999
O ×2 at 0.5441 0.2500 0.4456
O ×2 at 0.7974 0.2500 0.3347
O ×4 at 0.7999 0.5637 0.5343
O ×2 at 0.8299 0.2500 0.7049
O ×2 at 0.0721 0.2500 0.6162
O ×2 at 0.0522 0.2500 0.9849
O ×2 at 0.3245 0.2500 0.8864
O ×4 at 0.0675 0.5642 0.8084
O ×4 at 0.6479 0.0279 0.8612
O ×2 at 0.4002 0.2500 0.6737
O ×2 at 0.6400 0.2500 0.0824
Volume 259.5 Å³ per formula unit, formation energy -47.84 eV per formula unit


## Relaxed crystal structures (±0.7 kcal/mol per atom)

### Tl2Mo2P2TeO14
Space group Pbcn (No. 60), 84 atoms in the conventional cell
Cell: a = 12.523 Å, b = 8.768 Å, c = 11.251 Å
Tl ×8 at 0.1872 0.0281 0.2822
Te ×4 at 0.5000 0.1321 0.2500
Mo ×8 at 0.3795 0.2578 0.5205
P ×8 at 0.3688 0.1418 0.9962
O ×8 at 0.3693 0.1519 0.1326
O ×8 at 0.3675 0.0223 0.4523
O ×8 at 0.5332 0.2217 0.5565
O ×8 at 0.6607 0.8101 0.3440
O ×8 at 0.0712 0.7731 0.3442
O ×8 at 0.2698 0.7721 0.4496
O ×8 at 0.1174 0.9498 0.5433
Volume 308.9 Å³ per formula unit, formation energy -935 kcal/mol

---

### ZnTiMoP3O12
Space group R3c (No. 161), 108 atoms in the conventional cell
Cell: a = 8.609 Å, c = 20.677 Å
Ti ×6 at 0.3333 0.6667 0.5214
Zn ×6 at 0.3333 0.6667 0.6670
Mo ×6 at 0.3333 0.6667 0.3082
P ×18 at 0.7071 0.6995 0.2500
O ×18 at 0.5457 0.8585 0.3566
O ×18 at 0.6866 0.5120 0.2591
O ×18 at 0.5194 0.6769 0.2419
O ×18 at 0.6660 0.1432 0.1436
Volume 221.2 Å³ per formula unit, formation energy -1015 kcal/mol

---

### Tl3Mo4P4O22
Space group C222_1 (No. 20), 264 atoms in the conventional cell
Cell: a = 14.146 Å, b = 14.200 Å, c = 19.106 Å
Tl ×8 at 0.5627 0.5678 0.1322
Tl ×8 at 0.5716 0.9420 0.8750
Tl ×4 at 0.5000 0.7164 0.7500
Tl ×4 at 0.7016 0.0000 0.5000
Mo ×8 at 0.5726 0.6780 0.5648
Mo ×8 at 0.3254 0.0769 0.8134
Mo ×8 at 0.3248 0.1929 0.5605
Mo ×8 at 0.8109 0.8275 0.8106
P ×8 at 0.6566 0.6984 0.9098
P ×8 at 0.5509 0.2106 0.5791
P ×8 at 0.2111 0.0540 0.6705
P ×8 at 0.6970 0.8466 0.6602
O ×8 at 0.3907 0.2949 0.8969
O ×8 at 0.1151 0.0941 0.6459
O ×8 at 0.6950 0.7887 0.8782
O ×8 at 0.2105 0.0532 0.7505
O ×8 at 0.5525 0.6890 0.8851
O ×8 at 0.3981 0.3807 0.7649
O ×8 at 0.7729 0.9552 0.8587
O ×8 at 0.2030 0.1796 0.5370
O ×8 at 0.4070 0.0315 0.7597
O ×8 at 0.4117 0.1141 0.8977
O ×8 at 0.5334 0.5946 0.5106
O ×8 at 0.7030 0.8460 0.7405
O ×8 at 0.6540 0.7051 0.9911
O ×8 at 0.6889 0.9494 0.6351
O ×8 at 0.3734 0.1046 0.5135
O ×8 at 0.2948 0.1149 0.6446
O ×8 at 0.5479 0.7892 0.5017
O ×8 at 0.2119 0.1113 0.8892
O ×8 at 0.6096 0.7909 0.6374
O ×8 at 0.4491 0.2254 0.6067
O ×8 at 0.7871 0.8068 0.6268
O ×8 at 0.3255 0.2028 0.7874
Volume 479.8 Å³ per formula unit, formation energy -1597 kcal/mol